## Reaction energies between solids at 0 K (calculated)

K2O + 2 PuO2 ⟶ K2Pu2O5   6 ± 14 kJ/mol
EuSe + Ho2Se3 ⟶ EuHo2Se4   -28 ± 20 kJ/mol
5 Fe2O3 + 3 Tb2O3 ⟶ 2 Tb3Fe5O12   -175 ± 60 kJ/mol

* * *

## KTO3, T = Zr, Mo, Tc, Ru and Cd, space group Pm-3m (No. 221) (±3 kJ/mol per atom)

compound,a (Å),formation energy from the elements (kJ/mol)
KZrO3,4.176,-1256
KMoO3,3.903,-1046
KTcO3,3.868,-828
KRuO3,3.862,-583
KCdO3,4.331,-160

* * *

## Lowest-energy products of mixtures of solids, 0 K

K2O + Sr -> 2 K + SrO   −58 ± 1.8 kcal/mol
DyCl3 + Hg2Cl2: no products of lower energy found
2 MnF4 + 4 NaF -> F2 + 2 Na2MnF5   −3 ± 8 kcal/mol
NdBr3 + PBr3: no products of lower energy found
ZnI2 + 2 Cs -> Zn + 2 CsI   −115 ± 2 kcal/mol
2 AuF3 + HgF2 -> HgAu2F8   −17 ± 1.8 kcal/mol
4 CoF2 + 7 CsF -> Cs7Co4F15   −57 ± 4 kcal/mol
Sb2O3 + PuO2: no products of lower energy found

* * *

## Reaction energies between solids at 0 K

K2O + SrS → K2S + SrO
Formation energies (kJ/mol): K2O -350; SrS -480; K2S -363; SrO -593.
ΔE = 1×(-363) + 1×(-593) − 1×(-350) − 1×(-480) = -126 ± 11 kJ/mol

3 Na2O + 2 LuN → 2 Na3N + Lu2O3
Formation energies (kJ/mol): Na2O -414.0; LuN -386.6; Na3N 78.9; Lu2O3 -1917.4.
ΔE = 2×(78.9) + 1×(-1917.4) − 3×(-414.0) − 2×(-386.6) ≈ 256 ± 40 kJ/mol

Be3N2 + Al2Te3 → 3 BeTe + 2 AlN
Formation energies (kJ/mol): Be3N2 -601.0; Al2Te3 -272.8; BeTe -107.8; AlN -314.6.
ΔE = 3×(-107.8) + 2×(-314.6) − 1×(-601.0) − 1×(-272.8) ≈ -79 ± 30 kJ/mol

GaN + NdF3 → GaF3 + NdN
Formation energies (kJ/mol): GaN -132; NdF3 -1699; GaF3 -1135; NdN -305.
ΔE = 1×(-1135) + 1×(-305) − 1×(-132) − 1×(-1699) = 391 ± 20 kJ/mol